Relaxed crystal structure (calculated, from a machine-learned potential, ±1.2 kcal/mol per atom)

BaCa4Co2N4
Space group P4/ncc (No. 130), 44 atoms in the conventional cell, origin choice 2
Cell: a = 8.293 Å, c = 12.209 Å
Ba ×4 at 0.2500 0.2500 0.3434; neighbours 4 N at 2.90 Å
Ca ×16 at 0.3696 0.5832 0.0934; neighbours 4 N at 2.42–2.53 Å
Co ×8 at 0.9059 0.0941 0.2500; neighbours 2 N at 1.81 Å
N ×16 at 0.3731 0.9315 0.3952; neighbours 1 Co at 1.81 Å, 4 Ca at 2.42–2.53 Å, 1 Ba at 2.90 Å
Volume 209.9 Å³ per formula unit, formation energy -177 kcal/mol